L2NaNdF6 in Fm-3m (No. 225): L = K, Rb and Cs (calculated, ±0.03 eV per atom)

{"compound": "K2NaNdF6", "a (Å)": "8.883", "volume per formula unit (Å³)": "175.2", "energy of formation (eV per formula unit)": "-34.58"}
{"compound": "Rb2NaNdF6", "a (Å)": "8.955", "volume per formula unit (Å³)": "179.5", "energy of formation (eV per formula unit)": "-34.97"}
{"compound": "Cs2NaNdF6", "a (Å)": "9.112", "volume per formula unit (Å³)": "189.1", "energy of formation (eV per formula unit)": "-35.35"}

---

Mixtures of solids and their lowest-energy products at 0 K

NdF3 + PdF4: no products of lower energy found
3 WSe2 + 4 Sc → 3 W + 2 Sc2Se3   -1349 ± 50 kJ/mol
MoCl4 + Au: no products of lower energy found

---

NdF3 + Pr = Nd + PrF3
Formation energies (kcal/mol): NdF3 -406; Pr 0; Nd 0; PrF3 -406.
ΔE = 1×(0) + 1×(-406) − 1×(-406) − 1×(0) = 0 ± 2 kcal/mol

CdI2 + CeI3: no products of lower energy found

TiO2 + W: no products of lower energy found

4 SnF2 + 2 Rh = Sn3F8 + Rh2Sn
Formation energies (kcal/mol): SnF2 -163; Rh 0; Sn3F8 -643; Rh2Sn -30.
ΔE = 1×(-643) + 1×(-30) − 4×(-163) − 2×(0) = -21 ± 6 kcal/mol

GaN + Hf3N4: no products of lower energy found

RbI + Pm: no products of lower energy found

14 TlCl + 7 HgCl2 = Tl10Hg3Cl16 + 4 TlHgCl3
Formation energies (kcal/mol): TlCl -48.4; HgCl2 -55.0; Tl10Hg3Cl16 -660.9; TlHgCl3 -107.0.
ΔE = 1×(-660.9) + 4×(-107.0) − 14×(-48.4) − 7×(-55.0) ≈ -26 ± 7 kcal/mol

CsCl + W: no products of lower energy found

---

NdF3 + Pt: no products of lower energy found
LiBr + Hg: no products of lower energy found
BaF2 + K: no products of lower energy found
2 Al2Se3 + 3 Th -> 4 Al + 3 ThSe2   -177 ± 11 kcal/mol